Crystal structures (computed, from a machine-learned potential, ±3 kJ/mol per atom)

### MoTe4Br
Space group P-1 (No. 2), 12 atoms in the conventional cell
Cell: a = 6.755 Å, b = 7.774 Å, c = 7.921 Å, α = 113.48 °, β = 103.14 °, γ = 101.27 °
Te ×2 at 0.8755 0.6622 0.8183; neighbours 2 Mo at 2.73 Å, 1 Te at 2.79 Å, 1 Br at 2.97 Å
Te ×2 at 0.0367 0.8802 0.2253; neighbours 2 Mo at 2.75 Å, 1 Te at 2.79 Å
Te ×2 at 0.5408 0.2434 0.9385; neighbours 1 Te at 2.68 Å, 2 Mo at 2.84 Å
Te ×2 at 0.6141 0.1436 0.3153; neighbours 1 Te at 2.68 Å, 2 Mo at 2.87 Å
Mo ×2 at 0.7803 0.9994 0.0017; neighbours 8 Te at 2.73–2.87 Å, 2 Mo at 2.97–3.78 Å
Br ×2 at 0.7412 0.6066 0.4116; neighbours 1 Te at 2.97 Å
Volume 176.0 Å³ per formula unit, formation energy -165 kJ/mol

---

### MoTe6Br3
Space group P-1 (No. 2), 40 atoms in the conventional cell
Cell: a = 8.387 Å, b = 11.346 Å, c = 14.322 Å, α = 81.44 °, β = 82.79 °, γ = 73.59 °
Te ×2 at 0.3200 0.3635 0.4586; neighbours 2 Te at 2.74–2.86 Å, 1 Br at 2.74 Å, 1 Mo at 2.79 Å
Te ×2 at 0.1836 0.1409 0.0734; neighbours 1 Te at 2.77 Å, 1 Mo at 2.78 Å, 1 Br at 3.01 Å
Te ×2 at 0.4644 0.8053 0.3007; neighbours 2 Te at 2.75–2.87 Å, 1 Br at 2.78 Å, 1 Mo at 2.79 Å
Te ×2 at 0.9274 0.1765 0.9564; neighbours 1 Mo at 2.85 Å, 1 Br at 2.98 Å
Te ×2 at 0.1836 0.4762 0.1137; neighbours 2 Mo at 2.74 Å, 1 Te at 2.77 Å
Te ×2 at 0.3579 0.6942 0.4719; neighbours 2 Te at 2.75–2.86 Å, 1 Mo at 2.86 Å
Te ×2 at 0.7751 0.9540 0.5313; neighbours 2 Mo at 2.73 Å, 1 Te at 2.75 Å
Te ×2 at 0.7945 0.7190 0.3627; neighbours 2 Te at 2.74–2.87 Å, 1 Mo at 2.84 Å
Te ×2 at 0.9465 0.2365 0.2149; neighbours 2 Te at 2.77 Å, 1 Mo at 2.84 Å
Te ×2 at 0.1586 0.4206 0.8698; neighbours 2 Mo at 2.72 Å, 1 Te at 2.77 Å, 1 Br at 2.97 Å
Te ×2 at 0.3061 0.7093 0.9051; neighbours 1 Te at 2.77 Å, 1 Mo at 2.80 Å, 1 Br at 3.02 Å
Te ×2 at 0.6419 0.0673 0.3646; neighbours 2 Mo at 2.72 Å, 1 Te at 2.75 Å, 1 Br at 3.06 Å
Mo ×2 at 0.0255 0.6217 0.9641; neighbours 8 Te at 2.72–2.85 Å, 1 Mo at 2.93 Å
Mo ×2 at 0.5319 0.8785 0.4659; neighbours 8 Te at 2.72–2.86 Å, 1 Mo at 2.95 Å
Br ×2 at 0.5106 0.3352 0.9187; neighbours 2 Te at 2.97–3.02 Å
Br ×2 at 0.0114 0.3763 0.4059; neighbours 1 Te at 2.74 Å
Br ×2 at 0.8768 0.1071 0.7167; neighbours 1 Te at 2.78 Å
Br ×2 at 0.6251 0.4064 0.3063
Br ×2 at 0.3606 0.1742 0.2336; neighbours 2 Te at 3.01–3.06 Å
Br ×2 at 0.2528 0.0850 0.8454; neighbours 1 Te at 2.98 Å
Volume 321.9 Å³ per formula unit, formation energy -263 kJ/mol

---

### NBr
Space group Fm-3m (No. 225), 8 atoms in the conventional cell
Cell: a = 4.906 Å
Br ×4 at 0.0000 0.0000 0.5000
N ×4 at 0.5000 0.5000 0.0000
Volume 29.5 Å³ per formula unit, formation energy 475 kJ/mol